## Relaxed crystal structures (computed, machine-learned potential, ±1.2 kcal/mol per atom)

CaH6P2O7
Space group P-1 (No. 2), 32 atoms in the conventional cell
Cell: a = 6.737 Å, b = 7.009 Å, c = 8.050 Å, α = 67.73 °, β = 84.48 °, γ = 84.06 °
Ca ×2; neighbours 7 O at 2.34–2.52 Å
P ×2; neighbours 1 H at 1.39 Å, 3 O at 1.50–1.58 Å
P ×2; neighbours 1 H at 1.39 Å, 3 O at 1.50–1.58 Å
H ×2; neighbours 1 O at 0.97 Å
H ×2; neighbours 1 O at 0.97 Å
H ×2; neighbours 1 O at 1.00 Å
H ×2; neighbours 1 P at 1.39 Å
H ×2; neighbours 1 P at 1.39 Å
H ×2; neighbours 1 O at 1.00 Å
O ×2; neighbours 1 P at 1.50 Å, 2 Ca at 2.34–2.49 Å
O ×2; neighbours 1 P at 1.51 Å, 1 Ca at 2.34 Å
O ×2; neighbours 1 P at 1.50 Å, 1 Ca at 2.36 Å
O ×2; neighbours 1 H at 1.00 Å, 1 P at 1.58 Å
O ×2; neighbours 2 H at 0.97 Å, 1 Ca at 2.37 Å
O ×2; neighbours 1 P at 1.50 Å, 1 Ca at 2.37 Å
O ×2; neighbours 1 H at 1.00 Å, 1 P at 1.58 Å, 1 Ca at 2.52 Å
Volume 174.6 Å³ per formula unit, formation energy -674 kcal/mol

CaHPO4
Space group P2_1/c (No. 14), 56 atoms in the conventional cell
Cell: a = 9.903 Å, b = 6.727 Å, c = 11.169 Å, β = 120.36 °
Ca ×4; neighbours 7 O at 2.32–2.49 Å
Ca ×4; neighbours 7 O at 2.30–2.77 Å
P ×4; neighbours 4 O at 1.51–1.60 Å
P ×4; neighbours 4 O at 1.50–1.65 Å
H ×4; neighbours 1 O at 0.98 Å
H ×4; neighbours 1 O at 0.99 Å
O ×4; neighbours 1 P at 1.51 Å, 2 Ca at 2.34–2.49 Å
O ×4; neighbours 1 P at 1.54 Å, 3 Ca at 2.34–2.48 Å
O ×4; neighbours 2 P at 1.60–1.65 Å, 1 Ca at 2.77 Å
O ×4; neighbours 1 P at 1.51 Å, 2 Ca at 2.35–2.37 Å
O ×4; neighbours 1 P at 1.50 Å, 1 Ca at 2.30 Å
O ×4; neighbours 1 P at 1.51 Å, 1 Ca at 2.30 Å
O ×4; neighbours 1 P at 1.52 Å, 2 Ca at 2.32–2.38 Å
O ×4; neighbours 2 H at 0.98 Å, 2 Ca at 2.42–2.48 Å
Volume 80.3 Å³ per formula unit, formation energy -434 kcal/mol

CaH4P2O8
Space group P1 (No. 1), 30 atoms in the conventional cell
Cell: a = 5.433 Å, b = 8.092 Å, c = 8.219 Å, α = 89.19 °, β = 73.35 °, γ = 70.89 °
Ca ×1; neighbours 7 O at 2.27–2.61 Å
Ca ×1; neighbours 7 O at 2.28–2.60 Å
P ×1; neighbours 4 O at 1.49–1.60 Å
P ×1; neighbours 4 O at 1.48–1.59 Å
P ×1; neighbours 4 O at 1.49–1.60 Å
P ×1; neighbours 4 O at 1.48–1.60 Å
H ×1; neighbours 1 O at 0.98 Å
H ×1; neighbours 1 O at 0.99 Å
H ×1; neighbours 1 O at 0.99 Å
H ×1; neighbours 1 O at 0.98 Å
H ×1; neighbours 1 O at 1.00 Å
H ×1; neighbours 1 O at 1.00 Å
H ×1; neighbours 1 O at 1.00 Å
H ×1; neighbours 1 O at 0.98 Å
O ×1; neighbours 1 H at 0.99 Å, 1 P at 1.60 Å
O ×1; neighbours 1 H at 0.99 Å, 1 P at 1.59 Å
O ×1; neighbours 1 P at 1.49 Å, 1 Ca at 2.42 Å
O ×1; neighbours 1 H at 1.00 Å, 1 P at 1.58 Å
O ×1; neighbours 1 H at 0.98 Å, 1 P at 1.58 Å, 1 Ca at 2.61 Å
O ×1; neighbours 1 P at 1.48 Å, 1 Ca at 2.27 Å
O ×1; neighbours 1 P at 1.50 Å, 2 Ca at 2.35–2.46 Å
O ×1; neighbours 1 P at 1.49 Å, 2 Ca at 2.35–2.49 Å
O ×1; neighbours 1 P at 1.51 Å, 2 Ca at 2.33–2.37 Å
O ×1; neighbours 1 P at 1.51 Å, 2 Ca at 2.38 Å
O ×1; neighbours 1 H at 0.98 Å, 1 P at 1.60 Å, 1 Ca at 2.60 Å
O ×1; neighbours 1 H at 0.98 Å, 1 P at 1.58 Å, 1 Ca at 2.54 Å
O ×1; neighbours 1 H at 1.00 Å, 1 P at 1.58 Å
O ×1; neighbours 1 P at 1.48 Å, 1 Ca at 2.28 Å
O ×1; neighbours 1 P at 1.49 Å
O ×1; neighbours 1 H at 1.00 Å, 1 P at 1.60 Å
Volume 162.9 Å³ per formula unit, formation energy -748 kcal/mol


## Relaxed crystal structures (±5 kJ/mol per atom)

### CaH4P2O4
Space group C2/c (No. 15), 44 atoms in the conventional cell
Cell: a = 15.081 Å, b = 5.661 Å, c = 6.555 Å, β = 102.20 °
Ca ×4 at 0.0000 0.1679 0.2500
P ×8 at 0.6425 0.1843 0.2219
H ×8 at 0.7202 0.1857 0.1367
H ×8 at 0.6733 0.2724 0.4242
O ×8 at 0.9243 0.8640 0.3949
O ×8 at 0.6106 0.0647 0.7328
Volume 136.7 Å³ per formula unit, formation energy −1786 kJ/mol

### CaH2P4O12
Space group P2_1/c (No. 14), 38 atoms in the conventional cell
Cell: a = 5.642 Å, b = 9.687 Å, c = 8.817 Å, β = 92.39 °
Ca ×2 at 0.0000 0.5000 0.5000
P ×4 at 0.2853 0.7125 0.8015
P ×4 at 0.6122 0.7232 0.0608
H ×4 at 0.1921 0.0467 0.3332
O ×4 at 0.1349 0.6937 0.3857
O ×4 at 0.1853 0.9136 0.2268
O ×4 at 0.4202 0.6948 0.1819
O ×4 at 0.5007 0.3446 0.0887
O ×4 at 0.8251 0.6313 0.1030
O ×4 at 0.6689 0.8693 0.0426
Volume 240.7 Å³ per formula unit, formation energy −4418 kJ/mol

### CaH4PO6
Space group C2/c (No. 15), 48 atoms in the conventional cell
Cell: a = 6.398 Å, b = 14.988 Å, c = 5.536 Å, β = 109.35 °
Ca ×4 at 0.0000 0.8417 0.2500
P ×4 at 0.5000 0.8393 0.2500
H ×8 at 0.7445 0.9889 0.8938
H ×8 at 0.7627 0.9089 0.7237
O ×8 at 0.2971 0.8933 0.1096
O ×8 at 0.4377 0.7678 0.4183
O ×8 at 0.7888 0.9265 0.9008
Volume 125.2 Å³ per formula unit, formation energy −2162 kJ/mol

### CaSnH12P6O12
Space group R-3 (No. 148), 96 atoms in the conventional cell
Cell: a = 11.714 Å, c = 9.765 Å
Ca ×3 at 0.0000 0.0000 0.5000
Sn ×3 at 0.3333 0.6667 0.6667
P ×18 at 0.6964 0.1449 0.5512
H ×18 at 0.8189 0.1932 0.4888
H ×18 at 0.6405 0.0082 0.5511
O ×18 at 0.9431 0.8372 0.1171
O ×18 at 0.0406 0.8628 0.3597
Volume 386.8 Å³ per formula unit, formation energy −4328 kJ/mol

### Ca2VH4P3O13
Space group C2/c (No. 15), 92 atoms in the conventional cell
Cell: a = 7.460 Å, b = 15.461 Å, c = 9.071 Å, β = 113.16 °
Ca ×8 at 0.2726 0.4913 0.0640
V ×4 at 0.7500 0.2500 0.5000
P ×4 at 0.5000 0.1040 0.2500
P ×8 at 0.6716 0.3487 0.1513
H ×8 at 0.8849 0.3051 0.0488
H ×8 at 0.0797 0.1367 0.2122
O ×8 at 0.6873 0.1575 0.3403
O ×8 at 0.5343 0.0486 0.1265
O ×8 at 0.5880 0.4398 0.1200
O ×8 at 0.5385 0.2768 0.0528
O ×8 at 0.7482 0.3343 0.3324
O ×8 at 0.8430 0.3559 0.0918
O ×4 at 0.0000 0.1003 0.2500
Volume 240.5 Å³ per formula unit, formation energy −5505 kJ/mol

### CaW2H5PO4
Space group P1 (No. 1), 26 atoms in the conventional cell
Cell: a = 5.268 Å, b = 5.599 Å, c = 10.897 Å, α = 98.81 °, β = 97.25 °, γ = 115.77 °
Ca ×1 at 0.1821 0.6169 0.6090
Ca ×1 at 0.0741 0.0070 0.3882
P ×1 at 0.6841 0.1285 0.6333
P ×1 at 0.5526 0.4944 0.3657
H ×1 at 0.4934 0.7046 0.2191
H ×1 at 0.7745 0.4859 0.7808
H ×1 at 0.4267 0.9642 0.0762
H ×1 at 0.8532 0.8833 0.9206
H ×1 at 0.8688 0.9288 0.1343
H ×1 at 0.2388 0.7902 0.8695
H ×1 at 0.9271 0.5901 0.1237
H ×1 at 0.3062 0.4615 0.8793
H ×1 at 0.5018 0.2855 0.8631
H ×1 at 0.1288 0.4174 0.1394
W ×1 at 0.6126 0.0698 0.9366
W ×1 at 0.1652 0.1319 0.0628
W ×1 at 0.6756 0.5857 0.9975
W ×1 at 0.1795 0.5893 0.0038
O ×1 at 0.9417 0.1441 0.5816
O ×1 at 0.8617 0.5636 0.4179
O ×1 at 0.6268 0.9773 0.7413
O ×1 at 0.3919 0.2363 0.2578
O ×1 at 0.4094 0.9970 0.5336
O ×1 at 0.3760 0.4618 0.4656
O ×1 at 0.5729 0.7513 0.3123
O ×1 at 0.7588 0.4390 0.6874
Volume 139.6 Å³ per formula unit, formation energy −1395 kJ/mol